Lowest-energy products of mixtures of solids, 0 K (calculated)

Gd2Te3 + PdTe2: no products of lower energy found
AsCl5 + PCl3 ⟶ AsCl3 + PCl5   −24 ± 1.7 kcal/mol
GaN + CeN: no products of lower energy found
Nd2Se3 + Tb ⟶ 2 NdSe + TbSe   −40 ± 5 kcal/mol
2 SrF2 + InF3 ⟶ Sr2InF7   −7 ± 1.7 kcal/mol
Ho2S3 + Mo: no products of lower energy found
Tc2O7 + 2 ReO2 ⟶ Re2O7 + 2 TcO2   −55 ± 6 kcal/mol
PrI3 + AgI: no products of lower energy found

7 Sb2O5 + 35 Ni = 23 NiO + 10 NiSb + 2 NiSb2O6   -18.76 ± 0.8 eV
15 Bi2Se3 + 18 Np = 10 Bi + 5 Bi4Se3 + 6 Np3Se5   -69.18 ± 1.5 eV
Np2S5 + OsS2: no products of lower energy found
3 FeS + 2 Dy = 3 Fe + Dy2S3   -9.20 ± 0.3 eV
TlF3 + AgF: no products of lower energy found
OsTe2 + Ag2Te: no products of lower energy found

ErCl3 + La -> Er + LaCl3   -1.10 ± 0.1 eV
InF3 + HfF4: no products of lower energy found
3 Hg2F2 + XeF6 -> Xe + 6 HgF2   -9.08 ± 0.4 eV
WCl6 + PrCl3: no products of lower energy found
Mg3N2 + ScN: no products of lower energy found
CeF4 + SbF5: no products of lower energy found
PbBr2 + BaBr2: no products of lower energy found
Tb2Se3 + WSe2: no products of lower energy found